Mixtures of solids and their lowest-energy products at 0 K (calculated, from a machine-learned potential)

MnTe + 2 K ⟶ Mn + K2Te   -2.37 ± 0.15 eV
Ac2S3 + ZnS: no products of lower energy found
ZrTe2 + Tl: no products of lower energy found

* * *

RbCl + Ag: no products of lower energy found
AsCl3 + SnCl2: no products of lower energy found
LiCl + Mo: no products of lower energy found